# Ag2MgMn2O4 polymorphs (calculated, ±7 meV/atom)

1) Cm, 116.1 Å³ per formula unit, energy above the lowest 14 meV/atom
   Mg: 3 O at 1.98 Å
   Mn: 5 to 6 O at 1.94–2.31 Å
   Ag: 1 to 2 O at 2.06–2.21 Å
   O: 2 to 3 Mn at 1.94–2.31 Å, 0 to 1 Ag at 2.06–2.21 Å, 0 to 3 Mg at 1.98 Å

2) Cm, 120.1 Å³ per formula unit, energy above the lowest 0 meV/atom
   Mg: 3 O at 1.93 Å
   Mn: 4 to 6 O at 1.95–2.24 Å
   Ag: 1 to 2 O at 2.06–2.22 Å
   O: 1 to 3 Mn at 1.95–2.24 Å, 0 to 1 Ag at 2.06–2.22 Å, 0 to 3 Mg at 1.93 Å


# Ag2MgMn2O6 polymorphs (±1.7 kcal/mol)

a) R-3, 124.8 Å³ per formula unit, energy above the lowest 0.0 kcal/mol; a = 5.001 Å, c = 17.282 Å
   Mg: 6 O at 2.04 Å
   Mn: 6 O at 1.90–1.93 Å
   Ag: 6 O at 2.49–2.54 Å
   O: 2 Mn at 1.90–1.93 Å, 1 Mg at 2.04 Å, 2 Ag at 2.49–2.54 Å
b) R-3, 118.8 Å³ per formula unit, energy above the lowest 15.1 kcal/mol; a = 5.161 Å, c = 15.452 Å
   Mg: 6 O at 2.10 Å
   Mn: 6 O at 1.92–1.93 Å
   Ag: 6 O at 2.24–2.68 Å
   O: 2 Mn at 1.92–1.93 Å, 1 Mg at 2.10 Å, 2 Ag at 2.24–2.68 Å
c) P1, 128.4 Å³ per formula unit, energy above the lowest 41.2 kcal/mol; a = 5.024 Å, b = 5.402 Å, c = 5.608 Å, α = 89.4 °, β = 67.3 °, γ = 67.8 °
   Mg: 6 O at 2.02–2.32 Å
   Mn: 5 to 6 O at 1.85–2.05 Å
   Ag: 3 to 5 O at 2.08–2.70 Å
   O: 1 to 2 Mn at 1.85–2.05 Å, 1 Mg at 2.02–2.32 Å, 1 to 2 Ag at 2.08–2.70 Å


# Crystal structures (±1.2 kcal/mol per atom)

### AgMnO2
Space group P-1 (No. 2), 4 atoms in the conventional cell
Cell: a = 2.891 Å, b = 3.124 Å, c = 6.296 Å, α = 79.66 °, β = 89.68 °, γ = 62.44 °
Mn ×1 at 0.5000 0.0000 0.5000; neighbours 6 O at 1.93–2.24 Å
Ag ×1 at 0.0000 0.0000 0.0000; neighbours 2 O at 2.07 Å
O ×2 at 0.1040 0.7958 0.3351; neighbours 3 Mn at 1.93–2.24 Å, 1 Ag at 2.07 Å
Volume 49.4 Å³ per formula unit, formation energy -128 kcal/mol

### AgMnO4
Space group P2_1/c (No. 14), 24 atoms in the conventional cell
Cell: a = 5.575 Å, b = 8.200 Å, c = 8.864 Å, β = 126.84 °
Mn ×4 at 0.5931 0.6857 0.8379; neighbours 4 O at 1.61–1.63 Å
Ag ×4 at 0.0845 0.9650 0.8350; neighbours 7 O at 2.29–2.62 Å
O ×4 at 0.7930 0.8522 0.9096; neighbours 1 Mn at 1.63 Å, 2 Ag at 2.29–2.45 Å
O ×4 at 0.2617 0.7233 0.7798; neighbours 1 Mn at 1.62 Å, 2 Ag at 2.39–2.62 Å
O ×4 at 0.2449 0.4493 0.9973; neighbours 1 Mn at 1.61 Å, 1 Ag at 2.36 Å
O ×4 at 0.4389 0.3816 0.3465; neighbours 1 Mn at 1.63 Å, 2 Ag at 2.29–2.55 Å
Volume 81.1 Å³ per formula unit, formation energy -114 kcal/mol

### AgMn6P7O24
Space group P2_1/m (No. 11), 76 atoms in the conventional cell
Cell: a = 5.327 Å, b = 26.531 Å, c = 6.555 Å, β = 107.30 °
Mn ×4 at 0.8174 0.5440 0.3147; neighbours 6 O at 2.12–2.37 Å
Mn ×4 at 0.7890 0.4016 0.9140; neighbours 6 O at 2.13–2.27 Å
Mn ×4 at 0.1210 0.1837 0.2789; neighbours 6 O at 2.07–2.29 Å
Ag ×2 at 0.7583 0.2500 0.5915; neighbours 4 O at 2.40–2.70 Å
P ×4 at 0.3179 0.8901 0.6147; neighbours 4 O at 1.49–1.59 Å
P ×4 at 0.2454 0.1679 0.8069; neighbours 4 O at 1.51–1.64 Å
P ×2 at 0.4562 0.7500 0.9134; neighbours 4 O at 1.50–1.57 Å
P ×4 at 0.7109 0.9758 0.7954; neighbours 4 O at 1.51–1.58 Å
O ×4 at 0.8629 0.9792 0.6331; neighbours 1 P at 1.52 Å, 2 Mn at 2.12–2.37 Å
O ×4 at 0.5886 0.0260 0.8266; neighbours 1 P at 1.52 Å, 2 Mn at 2.14–2.19 Å
O ×4 at 0.8723 0.9518 0.0026; neighbours 1 P at 1.51 Å, 2 Mn at 2.15–2.18 Å
O ×4 at 0.4568 0.9421 0.7041; neighbours 2 P at 1.58 Å
O ×4 at 0.1419 0.9042 0.3939; neighbours 1 P at 1.52 Å, 2 Mn at 2.15 Å
O ×2 at 0.8323 0.2500 0.2061; neighbours 1 P at 1.50 Å, 2 Mn at 2.29 Å, 1 Ag at 2.67 Å
O ×2 at 0.3609 0.2500 0.2231; neighbours 1 P at 1.51 Å, 2 Mn at 2.27 Å, 1 Ag at 2.70 Å
O ×4 at 0.4944 0.2966 0.9330; neighbours 2 P at 1.57–1.64 Å
O ×4 at 0.5149 0.8504 0.6113; neighbours 1 P at 1.49 Å, 1 Mn at 2.07 Å
O ×4 at 0.0655 0.3349 0.9478; neighbours 1 P at 1.52 Å, 2 Mn at 2.16–2.27 Å
O ×4 at 0.3849 0.3807 0.7892; neighbours 1 P at 1.51 Å, 2 Mn at 2.14–2.28 Å
O ×4 at 0.1164 0.3054 0.5989; neighbours 1 P at 1.51 Å, 1 Mn at 2.12 Å, 1 Ag at 2.40 Å
O ×4 at 0.1571 0.8773 0.7657; neighbours 1 P at 1.53 Å, 2 Mn at 2.13–2.16 Å
Volume 442.3 Å³ per formula unit, formation energy -2134 kcal/mol

### AgMn3P3O12
Space group C2/c (No. 15), 76 atoms in the conventional cell
Cell: a = 12.087 Å, b = 11.890 Å, c = 6.669 Å, β = 116.75 °
Mn ×4 at 0.0000 0.7200 0.7500; neighbours 6 O at 2.04–2.40 Å
Mn ×8 at 0.2715 0.3363 0.8474; neighbours 6 O at 1.89–2.29 Å
Ag ×4 at 0.0000 0.9881 0.2500; neighbours 8 O at 2.44–2.71 Å
P ×8 at 0.7381 0.6073 0.6228; neighbours 4 O at 1.48–1.57 Å
P ×4 at 0.0000 0.2897 0.7500; neighbours 4 O at 1.53–1.56 Å
O ×8 at 0.1006 0.3642 0.7404; neighbours 1 P at 1.53 Å, 1 Mn at 1.89 Å
O ×8 at 0.1316 0.5971 0.8397; neighbours 1 P at 1.48 Å, 1 Mn at 2.04 Å
O ×8 at 0.9482 0.7868 0.0368; neighbours 1 P at 1.56 Å, 2 Mn at 2.02–2.40 Å, 1 Ag at 2.71 Å
O ×8 at 0.8454 0.8368 0.6050; neighbours 1 P at 1.55 Å, 2 Mn at 2.17 Å, 1 Ag at 2.67 Å
O ×8 at 0.3222 0.4915 0.8791; neighbours 1 P at 1.56 Å, 1 Mn at 1.93 Å, 2 Ag at 2.44–2.66 Å
O ×8 at 0.7274 0.6796 0.8100; neighbours 1 P at 1.57 Å, 2 Mn at 1.92–2.29 Å
Volume 214.0 Å³ per formula unit, formation energy -973 kcal/mol

### Ag2SrMnV2O8
Space group C2/c (No. 15), 56 atoms in the conventional cell
Cell: a = 9.584 Å, b = 5.574 Å, c = 13.916 Å, β = 90.02 °
Sr ×4 at 0.5000 0.4217 0.7500; neighbours 10 O at 2.53–3.21 Å
Mn ×4 at 0.0000 0.0000 0.0000; neighbours 6 O at 2.12–2.17 Å
V ×8 at 0.3275 0.0355 0.3686; neighbours 4 O at 1.68–1.73 Å
Ag ×8 at 0.6653 0.9526 0.9074; neighbours 5 O at 2.32–2.55 Å
O ×8 at 0.3853 0.2068 0.9354; neighbours 1 V at 1.73 Å, 1 Mn at 2.17 Å, 2 Ag at 2.41–2.54 Å, 1 Sr at 3.05 Å
O ×8 at 0.6750 0.0595 0.7463; neighbours 1 V at 1.68 Å, 1 Ag at 2.32 Å, 2 Sr at 2.63–3.21 Å
O ×8 at 0.8397 0.8928 0.5960; neighbours 1 V at 1.72 Å, 1 Mn at 2.12 Å, 1 Ag at 2.45 Å, 1 Sr at 2.64 Å
O ×8 at 0.5612 0.7209 0.6197; neighbours 1 V at 1.73 Å, 1 Mn at 2.15 Å, 1 Sr at 2.53 Å, 1 Ag at 2.55 Å
Volume 185.9 Å³ per formula unit, formation energy -691 kcal/mol

### AgMnVO4
Space group Pnma (No. 62), 28 atoms in the conventional cell
Cell: a = 9.546 Å, b = 6.801 Å, c = 5.352 Å
Mn ×4 at 0.5000 0.0000 0.5000; neighbours 6 O at 2.10–2.32 Å
V ×4 at 0.1773 0.2500 0.4836; neighbours 4 O at 1.69–1.77 Å
Ag ×4 at 0.8476 0.2500 0.4929; neighbours 4 O at 2.30–2.48 Å
O ×4 at 0.3617 0.2500 0.4464; neighbours 1 V at 1.77 Å, 2 Mn at 2.17 Å, 1 Ag at 2.35 Å
O ×4 at 0.1180 0.2500 0.7918; neighbours 1 V at 1.74 Å, 2 Mn at 2.32 Å, 1 Ag at 2.48 Å
O ×8 at 0.1139 0.0525 0.3280; neighbours 1 V at 1.69 Å, 1 Mn at 2.10 Å, 1 Ag at 2.30 Å
Volume 86.9 Å³ per formula unit, formation energy -309 kcal/mol

### Ag3Mn2V3O12
Space group C2/c (No. 15), 160 atoms in the conventional cell
Cell: a = 12.732 Å, b = 17.370 Å, c = 10.688 Å, β = 125.37 °
Mn ×4 at 0.7500 0.2500 0.5000; neighbours 6 O at 1.92–2.17 Å
Mn ×4 at 0.7500 0.7500 0.5000; neighbours 6 O at 1.92–2.12 Å
Mn ×4 at 0.5000 0.0000 0.0000; neighbours 6 O at 1.92–2.15 Å
Mn ×4 at 0.5000 0.5000 0.0000; neighbours 6 O at 1.91–2.19 Å
V ×8 at 0.8213 0.5633 0.6281; neighbours 4 O at 1.67–1.75 Å
V ×8 at 0.4331 0.6845 0.8678; neighbours 4 O at 1.69–1.76 Å
V ×8 at 0.7582 0.8717 0.7566; neighbours 4 O at 1.68–1.75 Å
Ag ×8 at 0.6892 0.4392 0.3752; neighbours 8 O at 2.45–2.68 Å
Ag ×8 at 0.5609 0.8119 0.1189; neighbours 8 O at 2.47–2.65 Å
Ag ×4 at 0.5000 0.8732 0.7500; neighbours 8 O at 2.55–2.62 Å
Ag ×4 at 0.5000 0.6242 0.2500; neighbours 8 O at 2.49–2.65 Å
O ×8 at 0.8669 0.4478 0.3163; neighbours 1 V at 1.75 Å, 1 Mn at 1.92 Å, 2 Ag at 2.48–2.68 Å
O ×8 at 0.3508 0.8421 0.1054; neighbours 1 V at 1.73 Å, 1 Mn at 1.95 Å, 2 Ag at 2.53–2.65 Å
O ×8 at 0.7925 0.8036 0.1804; neighbours 1 V at 1.76 Å, 1 Mn at 1.92 Å, 2 Ag at 2.47–2.63 Å
O ×8 at 0.9020 0.4978 0.5871; neighbours 1 V at 1.75 Å, 1 Mn at 1.94 Å, 2 Ag at 2.53–2.60 Å
O ×8 at 0.5983 0.7008 0.5013; neighbours 1 V at 1.69 Å, 1 Mn at 2.12 Å, 2 Ag at 2.54–2.58 Å
O ×8 at 0.9906 0.9105 0.3904; neighbours 1 V at 1.76 Å, 1 Mn at 1.91 Å, 2 Ag at 2.45–2.67 Å
O ×8 at 0.6630 0.5465 0.5057; neighbours 1 V at 1.67 Å, 1 Mn at 2.19 Å, 2 Ag at 2.46–2.65 Å
O ×8 at 0.4542 0.7494 0.5984; neighbours 1 V at 1.69 Å, 1 Mn at 2.17 Å, 2 Ag at 2.47–2.55 Å
O ×8 at 0.6080 0.8974 0.6135; neighbours 1 V at 1.68 Å, 1 Mn at 2.15 Å, 2 Ag at 2.55–2.61 Å
O ×8 at 0.6911 0.7024 0.3072; neighbours 1 V at 1.75 Å, 1 Mn at 1.92 Å, 2 Ag at 2.53–2.56 Å
O ×8 at 0.8664 0.0520 0.3119; neighbours 1 V at 1.75 Å, 1 Mn at 1.95 Å, 2 Ag at 2.49–2.59 Å
O ×8 at 0.7529 0.3446 0.5956; neighbours 1 V at 1.73 Å, 1 Mn at 1.92 Å, 2 Ag at 2.59–2.62 Å
Volume 240.9 Å³ per formula unit, formation energy -832 kcal/mol

### MnPd2Ag
Space group Cm (No. 8), 8 atoms in the conventional cell
Cell: a = 9.315 Å, b = 2.905 Å, c = 4.647 Å, β = 103.54 °
Mn ×2 at 0.3704 0.0000 0.2305; neighbours 7 Pd at 2.67–2.81 Å, 4 Ag at 2.83–3.58 Å, 2 Mn at 2.91 Å
Ag ×2 at 0.6246 0.5000 0.5131; neighbours 7 Pd at 2.73–2.76 Å, 4 Mn at 2.83–3.58 Å, 2 Ag at 2.91 Å
Pd ×2 at 0.3774 0.5000 0.7400; neighbours 4 Mn at 2.72–2.77 Å, 3 Ag at 2.75 Å, 5 Pd at 2.80–2.91 Å
Pd ×2 at 0.6283 0.0000 0.0165; neighbours 3 Mn at 2.67–2.81 Å, 4 Ag at 2.73 Å, 5 Pd at 2.80–2.91 Å
Volume 61.1 Å³ per formula unit, formation energy -22 kcal/mol